## Relaxed crystal structure (computed, ±3 kJ/mol per atom)

Cu9Se5
Space group P-1 (No. 2), 28 atoms in the conventional cell
Cell: a = 6.979 Å, b = 8.059 Å, c = 9.016 Å, α = 77.06 °, β = 75.15 °, γ = 73.50 °
Cu ×2 at 0.0499 0.4515 0.1450; neighbours 4 Se at 2.45–2.50 Å
Cu ×2 at 0.0608 0.9419 0.1370; neighbours 4 Se at 2.43–2.51 Å
Cu ×2 at 0.1469 0.3499 0.4452; neighbours 4 Se at 2.46–2.49 Å
Cu ×2 at 0.4264 0.5504 0.3399; neighbours 4 Se at 2.40–2.54 Å
Cu ×2 at 0.3460 0.6546 0.0299; neighbours 4 Se at 2.44–2.63 Å
Cu ×2 at 0.2805 0.7374 0.7309; neighbours 4 Se at 2.42–2.57 Å
Cu ×2 at 0.6421 0.8565 0.9554; neighbours 4 Se at 2.45–2.52 Å
Cu ×2 at 0.1565 0.8430 0.4514; neighbours 4 Se at 2.48–2.52 Å
Cu ×2 at 0.5604 0.9439 0.6372; neighbours 4 Se at 2.47–2.50 Å
Se ×2 at 0.9053 0.8530 0.7043; neighbours 8 Cu at 2.49–2.57 Å
Se ×2 at 0.9165 0.3459 0.7028; neighbours 7 Cu at 2.40–2.63 Å
Se ×2 at 0.3015 0.9560 0.8863; neighbours 7 Cu at 2.45–2.54 Å
Se ×2 at 0.4836 0.2566 0.5181; neighbours 7 Cu at 2.42–2.54 Å
Se ×2 at 0.3019 0.4410 0.8960; neighbours 7 Cu at 2.44–2.57 Å
Volume 231.9 Å³ per formula unit, formation energy -285 kJ/mol

---

## Relaxed crystal structures (±0.7 kcal/mol per atom)

Cu8SiSe6
Space group Pmn2_1 (No. 31), 30 atoms in the conventional cell
Cell: a = 7.242 Å, b = 7.144 Å, c = 10.146 Å
Cu ×4; neighbours 4 Se at 2.36–2.93 Å
Cu ×2; neighbours 3 Se at 2.39–2.55 Å
Cu ×2; neighbours 4 Se at 2.40–2.54 Å
Cu ×4; neighbours 3 Se at 2.42–2.48 Å
Cu ×4; neighbours 4 Se at 2.41–2.71 Å
Si ×2; neighbours 4 Se at 2.23–2.25 Å
Se ×4; neighbours 1 Si at 2.24 Å, 4 Cu at 2.44–2.58 Å
Se ×2; neighbours 5 Cu at 2.36–2.41 Å
Se ×2; neighbours 8 Cu at 2.40–2.93 Å
Se ×2; neighbours 1 Si at 2.23 Å, 3 Cu at 2.39–2.48 Å
Se ×2; neighbours 1 Si at 2.25 Å, 5 Cu at 2.48–2.71 Å
Volume 262.5 Å³ per formula unit, formation energy −107 kcal/mol

CuSm3SiSe7
Space group P6_3 (No. 173), 24 atoms in the conventional cell
Cell: a = 10.406 Å, c = 5.937 Å
Sm ×6; neighbours 8 Se at 2.91–3.18 Å
Cu ×2; neighbours 3 Se at 2.36 Å
Si ×2; neighbours 4 Se at 2.23–2.28 Å
Se ×6; neighbours 1 Si at 2.28 Å, 3 Sm at 2.94–3.11 Å
Se ×2; neighbours 1 Si at 2.23 Å, 3 Sm at 3.11 Å
Se ×6; neighbours 1 Cu at 2.36 Å, 4 Sm at 2.91–3.18 Å
Volume 278.4 Å³ per formula unit, formation energy −439 kcal/mol